Crystal structure (calculated, from a machine-learned potential, ±0.7 kcal/mol per atom)

### K2TeO6
Space group Pc (No. 7), 36 atoms in the conventional cell
Cell: a = 8.235 Å, b = 7.761 Å, c = 13.092 Å, β = 128.69 °
K ×2 at 0.1260 0.7167 0.4347; neighbours 9 O at 2.60–3.34 Å
K ×2 at 0.9265 0.2193 0.1279; neighbours 9 O at 2.66–3.36 Å
K ×2 at 0.1211 0.2383 0.4647; neighbours 8 O at 2.64–3.30 Å
K ×2 at 0.7938 0.7274 0.0695; neighbours 10 O at 2.72–3.48 Å
Te ×2 at 0.6385 0.0421 0.7460; neighbours 4 O at 1.83–2.44 Å
Te ×2 at 0.6481 0.5391 0.7461; neighbours 3 O at 1.84–1.97 Å
O ×2 at 0.6943 0.7486 0.8291; neighbours 2 Te at 1.86–2.44 Å, 2 K at 2.72–2.78 Å
O ×2 at 0.5380 0.2329 0.6374; neighbours 1 Te at 1.85 Å, 2 K at 2.68–2.77 Å
O ×2 at 0.5020 0.8730 0.5786; neighbours 1 O at 1.31 Å, 1 Te at 2.17 Å, 2 K at 2.70–3.21 Å
O ×2 at 0.3013 0.4200 0.8013; neighbours 1 O at 1.21 Å, 2 K at 3.07–3.48 Å
O ×2 at 0.7743 0.6073 0.4021; neighbours 1 O at 1.50 Å, 1 Te at 1.97 Å, 3 K at 2.74–3.34 Å
O ×2 at 0.2156 0.0561 0.1252; neighbours 1 O at 1.33 Å, 3 K at 2.72–2.86 Å
O ×2 at 0.5312 0.9314 0.4969; neighbours 1 O at 1.31 Å, 3 K at 2.82–3.34 Å
O ×2 at 0.3451 0.5513 0.8631; neighbours 1 O at 1.21 Å, 4 K at 3.22–3.36 Å
O ×2 at 0.9699 0.5206 0.5145; neighbours 1 O at 1.50 Å, 4 K at 2.60–2.79 Å
O ×2 at 0.1125 0.9343 0.1353; neighbours 1 O at 1.33 Å, 3 K at 2.64–2.72 Å
O ×2 at 0.8929 0.0268 0.7834; neighbours 1 Te at 1.83 Å, 4 K at 2.61–3.05 Å
O ×2 at 0.8691 0.5341 0.7441; neighbours 1 Te at 1.84 Å, 4 K at 2.66–2.88 Å
Volume 163.3 Å³ per formula unit, formation energy -201 kcal/mol